Relaxed crystal structures (calculated, ±3 kJ/mol per atom)

### Tl5SrAl7Si5O24
Space group P1 (No. 1), 84 atoms in the conventional cell
Cell: a = 11.914 Å, b = 12.146 Å, c = 12.169 Å, α = 91.29 °, β = 90.74 °, γ = 91.60 °
Sr: neighbours 4 to 6 O at 2.35–3.20 Å
Al: neighbours 4 O at 1.70–1.82 Å
Tl: neighbours 3 to 5 O at 2.35–3.13 Å
Si: neighbours 4 O at 1.56–1.69 Å
O: neighbours 0 to 2 Si at 1.56–1.69 Å, 0 to 3 Tl at 2.35–3.13 Å, 0 to 1 Sr at 2.35–3.20 Å, 0 to 2 Al at 1.70–1.82 Å
Volume 879.8 Å³ per formula unit, formation energy -11288 kJ/mol

---

### Al2Ti3Si3O12
Space group Ia-3d (No. 230), 160 atoms in the conventional cell
Cell: a = 11.519 Å
Ti ×24 at 0.5000 0.7500 0.1250
Al ×16 at 0.7500 0.7500 0.2500
Si ×24 at 0.5000 0.7500 0.3750
O ×96 at 0.5980 0.6987 0.7862
Volume 191.1 Å³ per formula unit, formation energy -5902 kJ/mol

---

### TlAlSiO4
Space group Pnma (No. 62), 28 atoms in the conventional cell
Cell: a = 8.140 Å, b = 5.388 Å, c = 9.480 Å
Al ×4 at 0.6928 0.2500 0.9131
Tl ×4 at 0.4924 0.2500 0.3182
Si ×4 at 0.7909 0.2500 0.5734
O ×4 at 0.4854 0.2500 0.9396
O ×4 at 0.7320 0.2500 0.7347
O ×8 at 0.7873 0.5075 0.9939
Volume 103.9 Å³ per formula unit, formation energy -1894 kJ/mol

---

### TlAlSiO4
Space group Pnma (No. 62), 28 atoms in the conventional cell
Cell: a = 8.942 Å, b = 5.457 Å, c = 7.162 Å
Al ×4 at 0.0672 0.7500 0.4980
Tl ×4 at 0.2588 0.7500 0.1449
Si ×4 at 0.5800 0.2500 0.3221
O ×8 at 0.9441 0.5313 0.6524
O ×4 at 0.2497 0.7500 0.5971
O ×4 at 0.9486 0.2500 0.0372
Volume 87.4 Å³ per formula unit, formation energy -1637 kJ/mol

Relaxed crystal structures (±0.03 eV/atom)

TlAlSiO4
Space group R3c (No. 161), 126 atoms in the conventional cell
Cell: a = 12.705 Å, c = 15.339 Å
Al ×18 at 0.0015 0.2463 0.7486
Tl ×18 at 0.1989 0.0967 0.4509
Si ×18 at 0.3319 0.4160 0.4161
O ×18 at 0.8940 0.0944 0.7473
O ×18 at 0.2929 0.9980 0.3492
O ×18 at 0.2912 0.2969 0.3555
O ×18 at 0.3878 0.1867 0.5500
Volume 119.1 Å³ per formula unit, formation energy -2.789 eV/atom

Al2V3Si3O12
Space group I-43d (No. 220), 160 atoms in the conventional cell
Cell: a = 11.537 Å
Al ×16 at 0.7447 0.7553 0.2447
V ×24 at 0.6140 0.0000 0.2500
Si ×12 at 0.3750 0.5000 0.7500
Si ×12 at 0.8750 0.5000 0.7500
O ×48 at 0.7858 0.3978 0.7865
O ×48 at 0.4672 0.4408 0.8416
Volume 192.0 Å³ per formula unit, formation energy -2.890 eV/atom

Al2W3Si3O12
Space group Ia-3d (No. 230), 160 atoms in the conventional cell
Cell: a = 11.530 Å
Al ×16 at 0.5000 0.5000 0.5000
Si ×24 at 0.2500 0.6250 0.5000
W ×24 at 0.7500 0.8750 0.0000
O ×96 at 0.3495 0.0382 0.5547
Volume 191.6 Å³ per formula unit, formation energy -1.986 eV/atom
Same arrangement of atoms: Cd3Al2Si3O12, La3Sc2Ga3O12, Lu3Al2Ga3O12, Sr3Sc2Si3O12

Sm3Al5O12
Space group Ia-3d (No. 230), 160 atoms in the conventional cell
Cell: a = 12.118 Å
Sm ×24 at 0.3750 0.0000 0.7500
Al ×24 at 0.2500 0.8750 0.0000
Al ×16 at 0.2500 0.7500 0.7500
O ×96 at 0.2178 0.1018 0.7987
Volume 222.4 Å³ per formula unit, formation energy -3.647 eV/atom
Same arrangement of atoms: Nd3Ga5O12, Nd3Fe5O12, Dy3Ga5O12, Eu3Ga5O12

Sm4Al2O9
Space group P2_1/c (No. 14), 60 atoms in the conventional cell
Cell: a = 7.598 Å, b = 10.682 Å, c = 11.194 Å, β = 109.19 °
Sm ×4 at 0.5251 0.5883 0.3081
Sm ×4 at 0.0239 0.6029 0.2869
Sm ×4 at 0.1651 0.3745 0.0695
Sm ×4 at 0.3360 0.8772 0.4143
Al ×4 at 0.1524 0.8141 0.1176
Al ×4 at 0.7215 0.8117 0.1284
O ×4 at 0.5773 0.7341 0.4796
O ×4 at 0.1391 0.7290 0.4647
O ×4 at 0.2010 0.9682 0.1709
O ×4 at 0.4236 0.5033 0.1057
O ×4 at 0.2840 0.7248 0.2474
O ×4 at 0.7321 0.7267 0.2654
O ×4 at 0.0663 0.2597 0.3837
O ×4 at 0.2828 0.4691 0.3342
O ×4 at 0.0678 0.9919 0.3962
Volume 214.5 Å³ per formula unit, formation energy -3.705 eV/atom

SrSmAl3O7
Space group Cmm2 (No. 35), 48 atoms in the conventional cell
Cell: a = 11.001 Å, b = 11.061 Å, c = 5.136 Å
Sr ×4 at 0.5000 0.3387 0.4924
Sm ×4 at 0.6615 0.0000 0.5125
Al ×4 at 0.7500 0.2500 0.9961
Al ×4 at 0.5000 0.1409 0.0402
Al ×4 at 0.8534 0.0000 0.9616
O ×4 at 0.5000 0.1283 0.7032
O ×4 at 0.8439 0.0000 0.2963
O ×8 at 0.6261 0.2083 0.1886
O ×8 at 0.7832 0.8769 0.8003
O ×2 at 0.5000 0.5000 0.8428
O ×2 at 0.5000 0.0000 0.1967
Volume 156.2 Å³ per formula unit, formation energy -3.561 eV/atom

Al2Sn2O7
Space group Fd-3m (No. 227), 88 atoms in the conventional cell, origin choice 2
Cell: a = 9.771 Å
Al ×16 at 0.0000 0.5000 0.0000
Sn ×16 at 0.0000 0.5000 0.5000
O ×8 at 0.3750 0.8750 0.8750
O ×48 at 0.8750 0.8750 0.6454
Volume 116.6 Å³ per formula unit, formation energy -2.068 eV/atom
Same arrangement of atoms: Y2Hf2O7, Gd2Sn2O7, Pb2Y2O7, Tm2Sn2O7

AlSn2O4
Space group P1 (No. 1), 14 atoms in the conventional cell
Cell: a = 4.910 Å, b = 6.624 Å, c = 6.664 Å, α = 109.51 °, β = 102.41 °, γ = 103.83 °
Al ×1 at 0.3175 0.0357 0.0188
Al ×1 at 0.6159 0.8170 0.6730
Sn ×1 at 0.7321 0.4357 0.9227
Sn ×1 at 0.3580 0.6372 0.0984
Sn ×1 at 0.1102 0.9836 0.4998
Sn ×1 at 0.9333 0.3935 0.4707
O ×1 at 0.6142 0.2916 0.1770
O ×1 at 0.1929 0.9258 0.2044
O ×1 at 0.4776 0.8291 0.9143
O ×1 at 0.0180 0.0149 0.8048
O ×1 at 0.7069 0.5486 0.6544
O ×1 at 0.5326 0.1080 0.6965
O ×1 at 0.6851 0.8034 0.3977
O ×1 at 0.2057 0.6760 0.4676
Volume 93.9 Å³ per formula unit, formation energy -2.110 eV/atom